## Crystal structure (computed, from a machine-learned potential, ±1.2 kcal/mol per atom)

### Yb2InGe2
Space group P4/mbm (No. 127), 10 atoms in the conventional cell
Cell: a = 7.236 Å, c = 4.299 Å
Yb ×4 at 0.8248 0.3248 0.5000; neighbours 6 Ge at 2.98–3.07 Å, 4 In at 3.43 Å, 7 Yb at 3.58–4.30 Å
In ×2 at 0.5000 0.5000 0.0000; neighbours 4 Ge at 2.87 Å, 8 Yb at 3.43 Å
Ge ×4 at 0.6225 0.1225 0.0000; neighbours 1 Ge at 2.51 Å, 2 In at 2.87 Å, 6 Yb at 2.98–3.07 Å
Volume 112.5 Å³ per formula unit, formation energy -75 kcal/mol